# Li2MgCd polymorphs (computed, ±0.6 kcal/mol)

1) Fm-3m, 73.8 Å³ per formula unit, relative energy 1.2 kcal/mol; a = 6.658 Å
   Li (0.750, 0.750, 0.250): 4 Mg at 2.88 Å, 4 Cd at 2.88 Å
   Mg (0.500, 0.500, 0.000): 8 Li at 2.88 Å, 6 Cd at 3.33 Å
   Cd (0.500, 0.000, 0.000): 8 Li at 2.88 Å, 6 Mg at 3.33 Å

2) F-43m, 76.4 Å³ per formula unit, relative energy 0.0 kcal/mol; a = 6.734 Å
   Li (0.000, 0.500, 0.500): 4 Li at 2.92 Å, 4 Mg at 2.92 Å, 6 Cd at 3.37 Å
   Li (0.750, 0.750, 0.750): 4 Cd at 2.92 Å, 4 Li at 2.92 Å
   Mg (0.250, 0.250, 0.250): 4 Cd at 2.92 Å, 4 Li at 2.92 Å
   Cd (0.000, 0.000, 0.500): 4 Mg at 2.92 Å, 10 Li at 2.92–3.37 Å

---

# Li2MgCdP2 polymorphs (±7 meV/atom)

a) P-4m2, 97.4 Å³ per formula unit, energy above the lowest 383 meV/atom
   Li: 4 P at 2.50–2.52 Å, 2 Cd at 2.50 Å, 2 Mg at 2.52 Å
   Mg: 4 Li at 2.52 Å, 6 P at 2.89 Å
   Cd: 4 Li at 2.50 Å, 6 P at 2.89 Å
   P: 4 Li at 2.52 Å, 4 Mg at 2.89 Å, 2 Cd at 2.91 Å
   P: 4 Li at 2.50 Å, 4 Cd at 2.89 Å, 2 Mg at 2.91 Å

b) P-4m2, 108.4 Å³ per formula unit, energy above the lowest 0 meV/atom
   Li: 4 P at 2.57 Å, 2 Cd at 3.00 Å, 4 Mg at 3.01 Å
   Li: 4 P at 2.63 Å, 2 Mg at 3.00 Å, 4 Cd at 3.01 Å
   Mg: 4 P at 2.57 Å, 6 Li at 3.00 Å
   Cd: 4 P at 2.63 Å, 6 Li at 3.00 Å
   P: 4 Li at 2.57–2.63 Å, 2 Mg at 2.57 Å, 2 Cd at 2.63 Å